Crystal structures (calculated, machine-learned potential, ±1.2 kcal/mol per atom)

RbCe3Te8
Space group P2_1/c (No. 14), 48 atoms in the conventional cell
Cell: a = 14.258 Å, b = 12.870 Å, c = 8.999 Å, β = 99.04 °
Rb ×4 at 0.5332 0.9090 0.2581
Ce ×4 at 0.8538 0.5836 0.0952
Ce ×4 at 0.8522 0.9156 0.0820
Ce ×4 at 0.1506 0.7506 0.4122
Te ×4 at 0.6677 0.2250 0.2923
Te ×4 at 0.6759 0.5969 0.2938
Te ×4 at 0.6768 0.7494 0.0444
Te ×4 at 0.9179 0.7546 0.3547
Te ×4 at 0.0865 0.5799 0.1481
Te ×4 at 0.6737 0.0813 0.5321
Te ×4 at 0.6733 0.0820 0.0548
Te ×4 at 0.0847 0.9145 0.1443
Volume 407.7 Å³ per formula unit, formation energy -376 kcal/mol

---

CeFe2Al8
Space group Pbam (No. 55), 44 atoms in the conventional cell
Cell: a = 12.426 Å, b = 14.362 Å, c = 4.014 Å
Ce ×4 at 0.8398 0.8187 0.0000
Al ×4 at 0.2648 0.3281 0.5000
Al ×4 at 0.8412 0.3790 0.5000
Al ×2 at 0.5000 0.0000 0.5000
Al ×4 at 0.0259 0.8685 0.5000
Al ×4 at 0.4526 0.8206 0.5000
Al ×4 at 0.8381 0.5451 0.0000
Al ×4 at 0.4055 0.2473 0.0000
Al ×4 at 0.6679 0.4924 0.5000
Al ×2 at 0.5000 0.5000 0.0000
Fe ×4 at 0.6503 0.5973 0.0000
Fe ×4 at 0.4646 0.0932 0.0000
Volume 179.1 Å³ per formula unit, formation energy -105 kcal/mol

---

BaCaDyFeO6
Space group F-43m (No. 216), 40 atoms in the conventional cell
Cell: a = 8.055 Å
Ba ×4 at 0.0000 0.0000 0.0000
Ca ×4 at 0.5000 0.0000 0.0000
Dy ×4 at 0.2500 0.2500 0.7500
Fe ×4 at 0.2500 0.7500 0.7500
O ×24 at 0.0201 0.7500 0.7500
Volume 130.7 Å³ per formula unit, formation energy -611 kcal/mol

---

NiV3P4O16
Space group P1 (No. 1), 24 atoms in the conventional cell
Cell: a = 4.735 Å, b = 5.678 Å, c = 9.738 Å, α = 90.02 °, β = 90.50 °, γ = 90.07 °
V ×1 at 0.4573 0.0041 0.2299
V ×1 at 0.5645 0.5007 0.7752
V ×1 at 0.9562 0.4985 0.2674
Ni ×1 at 0.0607 0.9997 0.7264
P ×1 at 0.1279 0.4991 0.5936
P ×1 at 0.3848 0.5047 0.0865
P ×1 at 0.5886 0.0008 0.9116
P ×1 at 0.8905 0.9951 0.4108
O ×1 at 0.1641 0.4991 0.4400
O ×1 at 0.2866 0.2944 0.6672
O ×1 at 0.2861 0.7048 0.6672
O ×1 at 0.2026 0.9938 0.3798
O ×1 at 0.2763 0.0007 0.8949
O ×1 at 0.2338 0.2967 0.1624
O ×1 at 0.2367 0.7142 0.1594
O ×1 at 0.3218 0.5004 0.9334
O ×1 at 0.6758 0.9966 0.0610
O ×1 at 0.7317 0.7870 0.8336
O ×1 at 0.7326 0.2156 0.8353
O ×1 at 0.6980 0.5029 0.1134
O ×1 at 0.8141 0.4999 0.6250
O ×1 at 0.7395 0.7852 0.3350
O ×1 at 0.7386 0.2035 0.3306
O ×1 at 0.8312 0.0025 0.5602
Volume 261.8 Å³ per formula unit, formation energy -1338 kcal/mol

---

LuV2Fe10
Space group Immm (No. 71), 26 atoms in the conventional cell
Cell: a = 4.725 Å, b = 8.385 Å, c = 8.481 Å
Lu ×2 at 0.5000 0.0000 0.0000
V ×4 at 0.0000 0.5000 0.8580
Fe ×8 at 0.7500 0.7500 0.2500
Fe ×4 at 0.0000 0.7826 0.0000
Fe ×4 at 0.5000 0.5000 0.2745
Fe ×4 at 0.5000 0.3567 0.0000
Volume 168.0 Å³ per formula unit, formation energy -5 kcal/mol

---

Ga2Se3
Space group Cc (No. 9), 20 atoms in the conventional cell
Cell: a = 12.118 Å, b = 7.500 Å, c = 6.476 Å, β = 114.93 °
Ga ×4 at 0.0299 0.7620 0.2738
Ga ×4 at 0.7778 0.8407 0.5872
Se ×4 at 0.4469 0.8577 0.1279
Se ×4 at 0.7866 0.8634 0.9665
Se ×4 at 0.1018 0.8433 0.8595
Volume 133.4 Å³ per formula unit, formation energy -41 kcal/mol